Au3Ge polymorphs (calculated, machine-learned potential, ±7 meV/atom)

1) P6_3/mmc, 68.3 Å³ per formula unit, relative energy 0 meV/atom
   Ge: 12 Au at 2.84–2.95 Å
   Au: 8 Au at 2.84–2.95 Å, 4 Ge at 2.84–2.95 Å

2) P-6m2, 68.2 Å³ per formula unit, relative energy 0 meV/atom
   Ge: 6 Au at 2.88 Å
   Au: 12 Au at 2.89 Å
   Au: 3 Ge at 2.88 Å, 9 Au at 2.89 Å

3) Fm-3m, 68.5 Å³ per formula unit, relative energy 12 meV/atom
   Ge: 8 Au at 2.81 Å
   Au: 10 Au at 2.81–3.25 Å, 4 Ge at 2.81 Å
   Au: 8 Au at 2.81 Å


Au3Hg polymorphs

1) P6_3/mmc, 69.8 Å³ per formula unit, relative energy 0 meV/atom; a = 5.798 Å, c = 4.795 Å
   Hg (0.667, 0.333, 0.250): 12 Au at 2.90–2.93 Å
   Au (0.331, 0.165, 0.750): 8 Au at 2.88–2.92 Å, 4 Hg at 2.90–2.93 Å

2) P-6m2, 70.3 Å³ per formula unit, relative energy 40 meV/atom; a = 2.927 Å, c = 9.469 Å
   Hg (0.667, 0.333, 0.500): 6 Hg at 2.93 Å, 6 Au at 2.95 Å
   Au (0.667, 0.333, 0.000): 12 Au at 2.86–2.93 Å
   Au (0.333, 0.667, 0.756): 9 Au at 2.86–2.93 Å, 3 Hg at 2.95 Å


Au3In2 polymorphs (±0.8 kcal/mol)

a) C2/m, 99.3 Å³ per formula unit, energy above the lowest 7.0 kcal/mol; a = 10.048 Å, b = 3.487 Å, c = 6.010 Å, β = 109.4 °
   In (0.622, 0.000, 0.756): 7 Au at 2.79–3.22 Å, 3 In at 3.24–3.49 Å
   Au (0.680, 0.000, 0.317): 4 Au at 2.76–2.80 Å, 5 In at 2.79–3.22 Å
   Au (0.000, 0.000, 0.000): 4 Au at 2.76 Å, 4 In at 2.81 Å

b) P-3m1, 100.5 Å³ per formula unit, energy above the lowest 0.0 kcal/mol; a = 4.565 Å, c = 5.566 Å
   In (0.667, 0.333, 0.328): 8 Au at 2.73–3.21 Å, 3 In at 3.26 Å
   Au (0.667, 0.333, 0.817): 5 In at 2.73–2.84 Å, 6 Au at 2.82–3.33 Å
   Au (0.000, 0.000, 0.000): 6 Au at 2.82 Å, 6 In at 3.21 Å